Crystal structures (computed, machine-learned potential, ±0.7 kcal/mol per atom)

Ti5Se4
Space group I4/m (No. 87), 18 atoms in the conventional cell
Cell: a = 9.637 Å, c = 3.481 Å
Ti ×2 at 0.5000 0.5000 0.5000
Ti ×8 at 0.1943 0.8708 0.5000
Se ×8 at 0.4436 0.7731 0.5000
Volume 161.7 Å³ per formula unit, formation energy -247 kcal/mol

---

Ti20Se19
Space group P1 (No. 1), 39 atoms in the conventional cell
Cell: a = 7.300 Å, b = 9.244 Å, c = 11.271 Å, α = 94.78 °, β = 102.63 °, γ = 110.43 °
Ti ×1 at 0.1763 0.6341 0.1713
Ti ×1 at 0.5318 0.6694 0.0254
Ti ×1 at 0.3792 0.4338 0.3704
Ti ×1 at 0.7339 0.4687 0.2266
Ti ×1 at 0.6648 0.1310 0.1718
Ti ×1 at 0.0219 0.1678 0.0281
Ti ×1 at 0.5773 0.2361 0.5722
Ti ×1 at 0.9349 0.2684 0.4272
Ti ×1 at 0.8678 0.9301 0.3753
Ti ×1 at 0.2237 0.9651 0.2304
Ti ×1 at 0.7775 0.0358 0.7706
Ti ×1 at 0.1354 0.0692 0.6280
Ti ×1 at 0.0709 0.7282 0.5773
Ti ×1 at 0.4259 0.7659 0.4309
Ti ×1 at 0.9707 0.8302 0.9698
Ti ×1 at 0.3305 0.8653 0.8257
Ti ×1 at 0.2632 0.5352 0.7706
Ti ×1 at 0.6258 0.5670 0.6326
Ti ×1 at 0.4625 0.3317 0.9720
Ti ×1 at 0.8209 0.3701 0.8296
Se ×1 at 0.3396 0.8563 0.0586
Se ×1 at 0.5464 0.6595 0.2609
Se ×1 at 0.8082 0.5542 0.0213
Se ×1 at 0.3893 0.2453 0.1746
Se ×1 at 0.0093 0.3542 0.2245
Se ×1 at 0.7487 0.4602 0.4636
Se ×1 at 0.5920 0.0454 0.3755
Se ×1 at 0.8546 0.9409 0.1384
Se ×1 at 0.9460 0.2620 0.6621
Se ×1 at 0.2102 0.1543 0.4252
Se ×1 at 0.7957 0.8427 0.5794
Se ×1 at 0.0554 0.7401 0.3408
Se ×1 at 0.4116 0.9546 0.6244
Se ×1 at 0.1417 0.0544 0.8607
Se ×1 at 0.2567 0.5396 0.5386
Se ×1 at 0.6140 0.7522 0.8230
Se ×1 at 0.1859 0.4495 0.9719
Se ×1 at 0.4525 0.3432 0.7396
Se ×1 at 0.6531 0.1419 0.9370
Volume 684.8 Å³ per formula unit, formation energy -1104 kcal/mol

---

Ti3Se
Space group P-6m2 (No. 187), 4 atoms in the conventional cell
Cell: a = 3.194 Å, c = 7.940 Å
Ti ×2 at 0.3333 0.6667 0.7257
Ti ×1 at 0.6667 0.3333 0.0000
Se ×1 at 0.0000 0.0000 0.5000
Volume 70.1 Å³ per formula unit, formation energy -53 kcal/mol

---

Ti11Se4
Space group C2/m (No. 12), 90 atoms in the conventional cell
Cell: a = 25.573 Å, b = 3.425 Å, c = 19.171 Å, β = 117.95 °
Ti ×2 at 0.5000 0.5000 0.5000
Ti ×4 at 0.5833 0.5000 0.4356
Ti ×4 at 0.7112 0.5000 0.4297
Ti ×4 at 0.8003 0.0000 0.4000
Ti ×4 at 0.9028 0.5000 0.4365
Ti ×4 at 0.4877 0.0000 0.3749
Ti ×4 at 0.5975 0.0000 0.3334
Ti ×4 at 0.8815 0.0000 0.3012
Ti ×4 at 0.4970 0.5000 0.2530
Ti ×4 at 0.6175 0.5000 0.2108
Ti ×4 at 0.7226 0.0000 0.2074
Ti ×4 at 0.7906 0.5000 0.1558
Ti ×4 at 0.3563 0.5000 0.1041
Ti ×4 at 0.6601 0.5000 0.0836
Ti ×4 at 0.5672 0.0000 0.0711
Ti ×4 at 0.4757 0.5000 0.0671
Ti ×4 at 0.7277 0.0000 0.0335
Se ×4 at 0.6685 0.0000 0.4900
Se ×4 at 0.6901 0.0000 0.3148
Se ×4 at 0.8034 0.5000 0.2998
Se ×4 at 0.5308 0.0000 0.1794
Se ×4 at 0.4102 0.0000 0.2200
Se ×4 at 0.3907 0.0000 0.0314
Volume 247.2 Å³ per formula unit, formation energy -264 kcal/mol

---

Ti3Se4
Space group C2/m (No. 12), 14 atoms in the conventional cell
Cell: a = 13.457 Å, b = 3.530 Å, c = 6.404 Å, β = 117.61 °
Ti ×2 at 0.5000 0.5000 0.5000
Ti ×4 at 0.2480 0.5000 0.2061
Se ×4 at 0.1338 0.5000 0.4639
Se ×4 at 0.3903 0.5000 0.0510
Volume 134.8 Å³ per formula unit, formation energy -217 kcal/mol

---

Ti9Se2
Space group Pbam (No. 55), 22 atoms in the conventional cell
Cell: a = 6.835 Å, b = 15.479 Å, c = 3.448 Å
Ti ×4 at 0.2253 0.2109 0.0000
Ti ×4 at 0.9077 0.1407 0.5000
Ti ×4 at 0.1115 0.4226 0.0000
Ti ×4 at 0.7816 0.4425 0.5000
Ti ×2 at 0.5000 0.5000 0.0000
Se ×4 at 0.0216 0.3034 0.5000
Volume 182.4 Å³ per formula unit, formation energy -129 kcal/mol

* * *

Crystal structures (±0.9 kcal/mol per atom)

### TiSe2
Space group P-3m1 (No. 164), 3 atoms in the conventional cell
Cell: a = 3.518 Å, c = 5.975 Å
Ti ×1 at 0.0000 0.0000 0.5000; neighbours 6 Se at 2.55 Å
Se ×2 at 0.3333 0.6667 0.7570; neighbours 3 Ti at 2.55 Å
Volume 64.0 Å³ per formula unit, formation energy -85 kcal/mol
Same arrangement of atoms: NbS2, SnSe2, MnBr2, TaSe2

### Ti2Se
Space group Pnnm (No. 58), 36 atoms in the conventional cell
Cell: a = 11.685 Å, b = 14.473 Å, c = 3.436 Å
Ti ×4 at 0.8540 0.5208 0.0000; neighbours 4 Se at 2.59–2.64 Å, 2 Ti at 2.88 Å
Ti ×4 at 0.3856 0.4257 0.5000; neighbours 4 Se at 2.56–2.78 Å, 2 Ti at 2.80 Å
Ti ×4 at 0.4144 0.5764 0.0000; neighbours 3 Se at 2.54–2.60 Å, 2 Ti at 2.80 Å
Ti ×4 at 0.4711 0.1083 0.0000; neighbours 3 Se at 2.60–2.72 Å, 4 Ti at 2.88 Å
Ti ×4 at 0.6883 0.7948 0.5000; neighbours 5 Se at 2.55–2.57 Å, 2 Ti at 2.90 Å
Ti ×4 at 0.5918 0.2604 0.5000; neighbours 5 Se at 2.58–2.85 Å
Se ×4 at 0.8124 0.6502 0.5000; neighbours 7 Ti at 2.55–2.60 Å
Se ×4 at 0.0674 0.7936 0.5000; neighbours 8 Ti at 2.57–2.72 Å
Se ×4 at 0.2447 0.0861 0.0000; neighbours 9 Ti at 2.54–2.85 Å
Volume 48.4 Å³ per formula unit, formation energy -66 kcal/mol

### TiSe
Space group P6_3/mmc (No. 194), 4 atoms in the conventional cell
Cell: a = 3.425 Å, c = 6.926 Å
Ti ×2 at 0.6667 0.3333 0.7500; neighbours 6 Se at 2.63 Å
Se ×2 at 0.0000 0.0000 0.5000; neighbours 6 Ti at 2.63 Å
Volume 35.2 Å³ per formula unit, formation energy -49 kcal/mol
Same arrangement of atoms: VSe, TaN

### TiSe
Space group P6_3/mmc (No. 194), 4 atoms in the conventional cell
Cell: a = 3.428 Å, c = 6.712 Å
Ti ×2 at 0.0000 0.0000 0.0000; neighbours 6 Se at 2.59 Å
Se ×2 at 0.3333 0.6667 0.2500; neighbours 6 Ti at 2.59 Å
Volume 34.2 Å³ per formula unit, formation energy -59 kcal/mol
Same arrangement of atoms: TiS

### Ti2Se
Space group Pnma (No. 62), 36 atoms in the conventional cell
Cell: a = 17.808 Å, b = 3.450 Å, c = 9.464 Å
Ti ×4 at 0.4868 0.2500 0.8888; neighbours 2 Se at 2.59–2.68 Å, 4 Ti at 2.76–2.78 Å
Ti ×4 at 0.5316 0.2500 0.3864; neighbours 5 Se at 2.60–2.69 Å
Ti ×4 at 0.1464 0.2500 0.4197; neighbours 4 Se at 2.58–2.62 Å, 2 Ti at 2.89 Å
Ti ×4 at 0.6596 0.7500 0.5390; neighbours 5 Se at 2.52–2.59 Å
Ti ×4 at 0.7710 0.7500 0.2517; neighbours 5 Se at 2.57–2.89 Å
Ti ×4 at 0.3929 0.2500 0.1529; neighbours 3 Se at 2.55–2.60 Å, 4 Ti at 2.78–2.89 Å
Se ×4 at 0.6274 0.7500 0.2800; neighbours 7 Ti at 2.52–2.63 Å
Se ×4 at 0.2611 0.2500 0.0335; neighbours 8 Ti at 2.59–2.76 Å
Se ×4 at 0.5746 0.2500 0.6584; neighbours 9 Ti at 2.55–2.89 Å
Volume 48.5 Å³ per formula unit, formation energy -65 kcal/mol

### TiSe
Space group Pnma (No. 62), 8 atoms in the conventional cell
Cell: a = 6.424 Å, b = 3.463 Å, c = 6.225 Å
Ti ×4 at 0.5068 0.2500 0.1949; neighbours 6 Se at 2.54–2.74 Å
Se ×4 at 0.2849 0.7500 0.4201; neighbours 6 Ti at 2.54–2.74 Å
Volume 34.6 Å³ per formula unit, formation energy -60 kcal/mol

### TlTi5Se8
Space group C2/m (No. 12), 28 atoms in the conventional cell
Cell: a = 18.668 Å, b = 3.554 Å, c = 9.036 Å, β = 104.02 °
Ti ×2 at 0.5000 0.0000 0.5000; neighbours 6 Se at 2.56–2.59 Å
Ti ×4 at 0.6517 0.5000 0.4941; neighbours 6 Se at 2.49–2.70 Å
Ti ×4 at 0.7082 0.5000 0.8491; neighbours 6 Se at 2.50–2.64 Å
Tl ×2 at 0.5000 0.5000 0.0000; neighbours 10 Se at 3.40–3.48 Å
Se ×4 at 0.9275 0.0000 0.3198; neighbours 4 Ti at 2.49–2.62 Å, 1 Tl at 3.48 Å
Se ×4 at 0.8399 0.5000 0.9979; neighbours 3 Ti at 2.50–2.55 Å, 2 Tl at 3.47 Å
Se ×4 at 0.7413 0.0000 0.6602; neighbours 5 Ti at 2.64–2.70 Å
Se ×4 at 0.9145 0.5000 0.6865; neighbours 3 Ti at 2.52–2.59 Å, 2 Tl at 3.40 Å
Volume 290.9 Å³ per formula unit, formation energy -403 kcal/mol

### TiU8Se17
Space group C2/m (No. 12), 52 atoms in the conventional cell
Cell: a = 13.844 Å, b = 8.821 Å, c = 10.866 Å, β = 101.25 °
U ×8 at 0.5597 0.7436 0.2022; neighbours 8 Se at 2.90–3.07 Å
U ×4 at 0.7960 0.0000 0.0406; neighbours 8 Se at 2.86–2.94 Å
U ×4 at 0.3195 0.0000 0.4828; neighbours 8 Se at 2.83–3.09 Å
Ti ×2 at 0.0000 0.0000 0.5000; neighbours 6 Se at 2.46–2.55 Å
Se ×8 at 0.3727 0.1945 0.0352; neighbours 4 U at 2.89–2.96 Å
Se ×8 at 0.6336 0.6903 0.4741; neighbours 1 Ti at 2.55 Å, 3 U at 2.83–3.06 Å
Se ×4 at 0.9396 0.0000 0.2715; neighbours 1 Ti at 2.46 Å, 3 U at 2.88–2.90 Å
Se ×4 at 0.7888 0.0000 0.7756; neighbours 4 U at 2.86–2.98 Å
Se ×4 at 0.6983 0.0000 0.2541; neighbours 4 U at 2.90–2.95 Å
Se ×4 at 0.4798 0.0000 0.3329; neighbours 4 U at 2.99–3.09 Å
Se ×2 at 0.5000 0.5000 0.0000; neighbours 6 U at 2.94–3.07 Å
Volume 650.7 Å³ per formula unit, formation energy -945 kcal/mol